Polymorphs of Fe3O5F (computed, from a machine-learned potential, ±6 kJ/mol)

a) P-1, 90.4 Å³ per formula unit, relative energy 21.4 kJ/mol; a = 4.584 Å, b = 5.360 Å, c = 7.415 Å, α = 83.7 °, β = 87.6 °, γ = 87.9 °
   Fe: 4 to 6 O at 1.79–2.13 Å, 0 to 2 F at 1.99–2.06 Å
   O: 3 Fe at 1.79–2.13 Å
   F: 3 Fe at 1.99–2.06 Å

b) P2/m, 89.3 Å³ per formula unit, relative energy 0.0 kJ/mol; a = 4.552 Å, b = 2.883 Å, c = 13.627 Å, β = 92.3 °
   Fe: 4 to 6 O at 1.87–1.99 Å, 0 to 2 F at 2.03–2.15 Å
   O: 3 Fe at 1.87–1.99 Å
   F: 3 Fe at 2.03–2.15 Å

c) P1, 90.0 Å³ per formula unit, relative energy 17.5 kJ/mol; a = 4.523 Å, b = 5.425 Å, c = 7.376 Å, α = 95.8 °, β = 90.0 °, γ = 90.7 °
   Fe: 5 O at 1.80–2.06 Å, 1 F at 1.98–2.07 Å
   O: 3 Fe at 1.80–2.06 Å
   F: 3 Fe at 1.98–2.07 Å

d) Pmn2_1, 89.5 Å³ per formula unit, relative energy 0.2 kJ/mol; a = 2.884 Å, b = 4.548 Å, c = 13.643 Å
   Fe: 4 to 6 O at 1.87–1.99 Å, 0 to 2 F at 2.03–2.16 Å
   O: 3 Fe at 1.87–1.99 Å
   F: 3 Fe at 2.03–2.16 Å

e) Pm, 91.1 Å³ per formula unit, relative energy 3.2 kJ/mol; a = 6.534 Å, b = 2.847 Å, c = 10.321 Å, β = 108.3 °
   Fe: 4 to 6 O at 1.85–2.07 Å, 0 to 2 F at 2.00–2.15 Å
   O: 3 Fe at 1.85–2.07 Å
   F: 3 Fe at 2.00–2.15 Å

f) Cm, 90.5 Å³ per formula unit, relative energy 10.4 kJ/mol; a = 6.620 Å, b = 6.292 Å, c = 8.692 Å, β = 90.4 °
   Fe: 4 to 6 O at 1.75–2.11 Å, 0 to 2 F at 1.98–2.17 Å
   O: 3 Fe at 1.75–2.11 Å
   F: 3 Fe at 1.98–2.17 Å


Polymorphs of Li2FeF4 (±7 meV/atom)

a) Pbam, 73.6 Å³ per formula unit, energy above the lowest 0 meV/atom; a = 4.952 Å, b = 9.427 Å, c = 3.155 Å
   Li: 4 F at 1.86–1.93 Å
   Fe: 6 F at 1.97–2.12 Å
   F: 2 Li at 1.86–1.93 Å, 1 to 2 Fe at 1.97–2.12 Å

b) I4_1/amd, 73.5 Å³ per formula unit, energy above the lowest 11 meV/atom; a = 11.986 Å, c = 8.190 Å
   Li: 4 to 6 F at 1.84–2.33 Å
   Fe: 6 F at 1.91–2.19 Å
   F: 2 to 3 Li at 1.84–2.33 Å, 1 to 3 Fe at 1.91–2.19 Å

c) Pna2_1, 74.1 Å³ per formula unit, energy above the lowest 50 meV/atom; a = 9.610 Å, b = 7.214 Å, c = 8.556 Å
   Li: 4 F at 1.78–2.01 Å
   Fe: 6 F at 1.95–2.28 Å
   F: 2 Li at 1.78–2.01 Å, 1 to 2 Fe at 1.95–2.28 Å

d) R-3, 80.6 Å³ per formula unit, energy above the lowest 38 meV/atom; a = 13.769 Å, c = 8.834 Å
   Li: 4 to 6 F at 1.82–2.25 Å
   Fe: 6 F at 1.93–2.19 Å
   F: 2 to 3 Li at 1.82–2.25 Å, 1 to 2 Fe at 1.93–2.19 Å


Polymorphs of FeSO4F

1) P-1, 82.9 Å³ per formula unit, relative energy 2 meV/atom
   Fe: 2 F at 1.92 Å, 4 O at 1.98 Å
   Fe: 2 F at 1.92 Å, 4 O at 1.99 Å
   S: 4 O at 1.46 Å
   O: 1 S at 1.46 Å, 1 Fe at 1.98 Å
   O: 1 S at 1.47 Å, 1 Fe at 1.99 Å
   O: 1 S at 1.46 Å, 1 Fe at 1.99 Å
   O: 1 S at 1.47 Å, 1 Fe at 1.99 Å
   F: 2 Fe at 1.92 Å

2) C2/c, 80.7 Å³ per formula unit, relative energy 0 meV/atom
   Fe: 2 F at 1.92 Å, 4 O at 1.98 Å
   S: 4 O at 1.46 Å
   O: 1 S at 1.47 Å, 1 Fe at 1.98 Å
   O: 1 S at 1.46 Å, 1 Fe at 1.98 Å
   F: 2 Fe at 1.92 Å


Crystal structures (±0.05 eV/atom)

Li3FeF6
Space group P-31c (No. 163), 20 atoms in the conventional cell
Cell: a = 5.020 Å, c = 9.143 Å
Li ×4 at 0.6667 0.3333 0.4566; neighbours 6 F at 1.91–2.13 Å
Li ×2 at 0.6667 0.3333 0.7500; neighbours 6 F at 2.03 Å
Fe ×2 at 0.0000 0.0000 0.5000; neighbours 6 F at 1.93 Å
F ×12 at 0.3108 0.9719 0.3880; neighbours 3 Li at 1.91–2.13 Å, 1 Fe at 1.93 Å
Volume 99.8 Å³ per formula unit, formation energy -2.947 eV/atom

---

KAgC2
Space group P4/mmm (No. 123), 4 atoms in the conventional cell
Cell: a = 4.209 Å, c = 5.324 Å
K ×1 at 0.0000 0.0000 0.5000; neighbours 8 C at 3.04 Å, 8 Ag at 3.99 Å, 4 K at 4.21 Å
Ag ×1 at 0.5000 0.5000 0.0000; neighbours 2 C at 2.04 Å, 8 K at 3.99 Å
C ×2 at 0.5000 0.5000 0.6166; neighbours 1 C at 1.24 Å, 1 Ag at 2.04 Å, 4 K at 3.04 Å
Volume 94.3 Å³ per formula unit, formation energy 0.324 eV/atom
Same arrangement of atoms: KAuC2

---

NbN
Space group P-6m2 (No. 187), 2 atoms in the conventional cell
Cell: a = 2.937 Å, c = 2.863 Å
Nb ×1 at 0.3333 0.6667 0.5000; neighbours 6 N at 2.22 Å, 2 Nb at 2.86 Å
N ×1 at 0.0000 0.0000 0.0000; neighbours 6 Nb at 2.22 Å
Volume 21.4 Å³ per formula unit, formation energy -1.239 eV/atom